# Relaxed crystal structures (calculated, machine-learned potential, ±3 kJ/mol per atom)

KP2O8
Space group P-1 (No. 2), 44 atoms in the conventional cell
Cell: a = 7.838 Å, b = 7.951 Å, c = 12.006 Å, α = 85.63 °, β = 88.61 °, γ = 70.90 °
K ×2 at 0.9688 0.1716 0.2086; neighbours 9 O at 2.79–3.02 Å
K ×2 at 0.3953 0.3898 0.6447; neighbours 9 O at 2.74–2.96 Å
P ×2 at 0.4765 0.1624 0.3365; neighbours 4 O at 1.52 Å
P ×2 at 0.0503 0.3264 0.8705; neighbours 4 O at 1.51–1.53 Å
P ×2 at 0.9134 0.2803 0.5532; neighbours 4 O at 1.52 Å
P ×2 at 0.6129 0.2181 0.9655; neighbours 4 O at 1.52 Å
O ×2 at 0.5782 0.2801 0.2816; neighbours 1 P at 1.52 Å, 2 K at 2.90–3.02 Å
O ×2 at 0.1318 0.1305 0.8458; neighbours 1 P at 1.53 Å, 1 K at 2.89 Å
O ×2 at 0.2787 0.2112 0.3031; neighbours 1 P at 1.53 Å, 1 K at 2.82 Å
O ×2 at 0.1360 0.4546 0.8130; neighbours 1 P at 1.51 Å, 2 K at 2.78–2.81 Å
O ×2 at 0.5069 0.1831 0.4589; neighbours 1 P at 1.52 Å, 1 K at 2.82 Å
O ×2 at 0.0672 0.3063 0.9976; neighbours 1 P at 1.53 Å, 1 K at 2.86 Å
O ×2 at 0.5426 0.9694 0.3048; neighbours 1 P at 1.53 Å, 1 K at 2.76 Å
O ×2 at 0.8561 0.4098 0.8271; neighbours 1 P at 1.53 Å
O ×2 at 0.7296 0.4193 0.5721; neighbours 1 P at 1.53 Å, 2 K at 2.82–2.93 Å
O ×2 at 0.7586 0.0685 0.9124; neighbours 1 P at 1.52 Å, 1 K at 2.81 Å
O ×2 at 0.9457 0.1039 0.6223; neighbours 1 P at 1.52 Å, 1 K at 2.79 Å
O ×2 at 0.6927 0.3187 0.0411; neighbours 1 P at 1.52 Å, 1 K at 2.88 Å
O ×2 at 0.8950 0.2769 0.4271; neighbours 1 P at 1.53 Å, 2 K at 2.80–2.96 Å
O ×2 at 0.5132 0.3213 0.8618; neighbours 1 P at 1.52 Å, 1 K at 2.74 Å
O ×2 at 0.0789 0.3236 0.5879; neighbours 1 P at 1.52 Å, 1 K at 2.81 Å
O ×2 at 0.4871 0.1622 0.0487; neighbours 1 P at 1.53 Å
Volume 176.3 Å³ per formula unit, formation energy -1343 kJ/mol

K4P4O5
Space group P2_1 (No. 4), 26 atoms in the conventional cell
Cell: a = 6.152 Å, b = 15.072 Å, c = 6.255 Å, β = 114.18 °
K ×2 at 0.1266 0.5003 0.0585; neighbours 5 O at 2.62–3.48 Å, 2 P at 3.26 Å
K ×2 at 0.5460 0.2296 0.1350; neighbours 5 O at 2.70–3.40 Å, 1 P at 3.33 Å
K ×2 at 0.3067 0.0990 0.5759; neighbours 4 O at 2.67–2.86 Å, 2 P at 3.41 Å
K ×2 at 0.0762 0.3314 0.4491; neighbours 4 O at 2.63–3.32 Å, 1 P at 3.27 Å
P ×2 at 0.9758 0.2183 0.9375; neighbours 4 O at 1.51–1.65 Å
P ×2 at 0.5254 0.4561 0.8432; neighbours 1 O at 1.53 Å, 2 P at 1.98–2.07 Å
P ×2 at 0.6967 0.3709 0.7027; neighbours 1 O at 1.71 Å, 1 P at 2.07 Å
P ×2 at 0.7277 0.0321 0.3835; neighbours 1 P at 1.98 Å, 6 K at 3.26–3.42 Å
O ×2 at 0.7454 0.1667 0.8509; neighbours 1 P at 1.51 Å, 3 K at 2.62–2.74 Å
O ×2 at 0.1403 0.1999 0.1915; neighbours 1 P at 1.52 Å, 4 K at 2.67–3.48 Å
O ×2 at 0.1054 0.2169 0.7767; neighbours 1 P at 1.52 Å, 3 K at 2.63–2.75 Å
O ×2 at 0.9014 0.3229 0.9518; neighbours 2 P at 1.65–1.71 Å, 3 K at 2.85–3.18 Å
O ×2 at 0.6137 0.4528 0.1093; neighbours 1 P at 1.53 Å, 5 K at 2.86–3.40 Å
Volume 264.5 Å³ per formula unit, formation energy -2181 kJ/mol

KPO4
Space group Pca2_1 (No. 29), 48 atoms in the conventional cell
Cell: a = 7.598 Å, b = 7.314 Å, c = 14.458 Å
K ×4 at 0.8511 0.3828 0.4096; neighbours 9 O at 2.70–3.24 Å
K ×4 at 0.3957 0.1212 0.0897; neighbours 9 O at 2.66–3.16 Å
P ×4 at 0.3659 0.1411 0.3712; neighbours 4 O at 1.52 Å
P ×4 at 0.8900 0.3572 0.1271; neighbours 4 O at 1.52 Å
O ×4 at 0.1876 0.2237 0.3971; neighbours 1 P at 1.53 Å, 3 K at 2.81–3.14 Å
O ×4 at 0.3892 0.0733 0.2723; neighbours 1 P at 1.52 Å, 1 K at 2.66 Å
O ×4 at 0.5194 0.2740 0.3733; neighbours 1 P at 1.52 Å, 2 K at 2.70–2.87 Å
O ×4 at 0.3617 0.9922 0.4456; neighbours 1 P at 1.53 Å, 3 K at 2.79–3.01 Å
O ×4 at 0.9156 0.5000 0.0515; neighbours 1 P at 1.52 Å, 3 K at 2.83–3.01 Å
O ×4 at 0.8450 0.4288 0.2236; neighbours 1 P at 1.53 Å, 1 K at 2.71 Å
O ×4 at 0.0711 0.2671 0.1168; neighbours 1 P at 1.53 Å, 2 K at 2.72–3.16 Å
O ×4 at 0.7345 0.2289 0.1153; neighbours 1 P at 1.52 Å, 3 K at 2.72–3.24 Å
Volume 100.4 Å³ per formula unit, formation energy -969 kJ/mol

KPO3
Space group Pnma (No. 62), 20 atoms in the conventional cell
Cell: a = 4.416 Å, b = 5.784 Å, c = 12.341 Å
K ×4 at 0.2228 0.2500 0.5921; neighbours 8 O at 2.72–3.26 Å
P ×4 at 0.6705 0.7500 0.6723; neighbours 4 O at 1.48–1.61 Å
O ×4 at 0.3209 0.7500 0.7091; neighbours 2 P at 1.61 Å, 2 K at 3.26 Å
O ×8 at 0.2687 0.0290 0.3843; neighbours 1 P at 1.48 Å, 3 K at 2.72–2.87 Å
Volume 78.8 Å³ per formula unit, formation energy -1232 kJ/mol

K2PbP4O12
Space group Pbca (No. 61), 152 atoms in the conventional cell
Cell: a = 9.173 Å, b = 15.392 Å, c = 15.283 Å
K ×8 at 0.3040 0.2387 0.1957; neighbours 11 O at 2.64–3.34 Å
K ×8 at 0.6346 0.1058 0.6003; neighbours 8 O at 2.70–3.07 Å
P ×8 at 0.4707 0.6138 0.6624; neighbours 4 O at 1.47–1.62 Å
P ×8 at 0.2484 0.4965 0.6002; neighbours 4 O at 1.48–1.61 Å
P ×8 at 0.4438 0.2401 0.4486; neighbours 4 O at 1.48–1.62 Å
P ×8 at 0.5013 0.5967 0.1702; neighbours 4 O at 1.48–1.61 Å
Pb ×8 at 0.1196 0.1060 0.3987; neighbours 7 O at 2.44–2.94 Å
O ×8 at 0.8027 0.2529 0.5989; neighbours 1 P at 1.49 Å, 2 K at 2.74–3.14 Å, 1 Pb at 2.75 Å
O ×8 at 0.9870 0.6573 0.7524; neighbours 1 P at 1.47 Å, 3 K at 2.64–3.21 Å
O ×8 at 0.5265 0.3469 0.9166; neighbours 2 P at 1.61 Å, 2 K at 3.07–3.34 Å
O ×8 at 0.6894 0.0726 0.8390; neighbours 2 P at 1.60 Å, 1 K at 3.13 Å
O ×8 at 0.5925 0.4871 0.8528; neighbours 2 P at 1.59–1.61 Å, 1 K at 2.86 Å
O ×8 at 0.8450 0.4326 0.6766; neighbours 1 P at 1.48 Å, 1 Pb at 2.44 Å, 2 K at 2.92–3.30 Å
O ×8 at 0.7799 0.4688 0.4890; neighbours 1 P at 1.49 Å, 1 Pb at 2.54 Å, 1 K at 2.82 Å
O ×8 at 0.5540 0.1859 0.9137; neighbours 2 P at 1.61 Å, 1 K at 3.07 Å
O ×8 at 0.4198 0.0499 0.8698; neighbours 1 P at 1.49 Å, 1 Pb at 2.47 Å, 1 K at 2.79 Å
O ×8 at 0.5625 0.3556 0.7543; neighbours 1 P at 1.49 Å, 1 Pb at 2.47 Å, 2 K at 2.76–2.92 Å
O ×8 at 0.6650 0.9160 0.8900; neighbours 1 P at 1.48 Å, 1 Pb at 2.64 Å, 1 K at 2.73 Å
O ×8 at 0.5461 0.7598 0.4550; neighbours 1 P at 1.48 Å, 2 K at 2.70–2.78 Å, 1 Pb at 2.94 Å
Volume 269.7 Å³ per formula unit, formation energy -4439 kJ/mol

K15Pd9P16O56
Space group Cm (No. 8), 192 atoms in the conventional cell
Cell: a = 18.885 Å, b = 13.868 Å, c = 12.135 Å, β = 120.08 °
K ×2 at 0.1621 0.0000 0.9087; neighbours 12 O at 2.76–3.49 Å
K ×2 at 0.8451 0.0000 0.0986; neighbours 12 O at 2.77–3.44 Å
K ×4 at 0.4990 0.7591 0.0016; neighbours 8 O at 2.68–2.85 Å
K ×4 at 0.6487 0.2330 0.9218; neighbours 9 O at 2.61–3.36 Å
K ×4 at 0.3560 0.7762 0.0894; neighbours 8 O at 2.61–2.96 Å
K ×4 at 0.6166 0.2651 0.5961; neighbours 9 O at 2.67–3.41 Å
K ×4 at 0.3820 0.7371 0.3991; neighbours 9 O at 2.68–3.54 Å
K ×2 at 0.7431 0.0000 0.4977; neighbours 11 O at 2.76–3.51 Å
K ×2 at 0.2538 0.0000 0.4927; neighbours 10 O at 2.74–3.50 Å
K ×2 at 0.9989 0.0000 0.0018; neighbours 12 O at 2.75–3.54 Å
P ×4 at 0.7853 0.1059 0.8035; neighbours 4 O at 1.49–1.62 Å
P ×4 at 0.2072 0.8932 0.1878; neighbours 4 O at 1.49–1.62 Å
P ×4 at 0.4690 0.6081 0.6994; neighbours 4 O at 1.48–1.62 Å
P ×4 at 0.5321 0.3916 0.3032; neighbours 4 O at 1.48–1.62 Å
P ×4 at 0.2881 0.8922 0.8107; neighbours 4 O at 1.50–1.61 Å
P ×4 at 0.7154 0.1079 0.1896; neighbours 4 O at 1.50–1.61 Å
P ×4 at 0.4731 0.8974 0.6928; neighbours 4 O at 1.51–1.61 Å
P ×4 at 0.5281 0.1046 0.3121; neighbours 4 O at 1.51–1.61 Å
Pd ×2 at 0.6278 0.0000 0.7463; neighbours 4 O at 1.99–2.03 Å
Pd ×2 at 0.3681 0.0000 0.2428; neighbours 4 O at 2.20–2.23 Å
Pd ×2 at 0.5659 0.0000 0.9553; neighbours 4 O at 2.00–2.01 Å
Pd ×2 at 0.4373 0.0000 0.0501; neighbours 4 O at 2.01 Å
Pd ×4 at 0.3347 0.7477 0.6557; neighbours 4 O at 1.99–2.02 Å
Pd ×4 at 0.6682 0.2520 0.3449; neighbours 4 O at 1.98–2.02 Å
Pd ×2 at 0.0012 0.0000 0.5021; neighbours 4 O at 1.99 Å
O ×4 at 0.2872 0.8674 0.6871; neighbours 1 P at 1.53 Å, 1 Pd at 2.01 Å, 2 K at 2.80–3.17 Å
O ×4 at 0.7190 0.1346 0.3144; neighbours 1 P at 1.53 Å, 1 Pd at 2.02 Å, 2 K at 2.76–3.06 Å
O ×4 at 0.7584 0.1673 0.6845; neighbours 1 P at 1.53 Å, 1 Pd at 1.99 Å, 2 K at 2.70–3.15 Å
O ×4 at 0.2413 0.8349 0.3122; neighbours 1 P at 1.54 Å, 1 Pd at 1.98 Å, 2 K at 2.68–3.09 Å
O ×2 at 0.4293 0.0000 0.6404; neighbours 2 P at 1.61 Å, 1 K at 2.87 Å
O ×2 at 0.5668 0.0000 0.3678; neighbours 2 P at 1.61 Å, 1 K at 2.88 Å
O ×4 at 0.5446 0.1080 0.6679; neighbours 1 P at 1.53 Å, 1 Pd at 2.03 Å, 2 K at 2.92–3.21 Å
O ×4 at 0.4567 0.8786 0.3324; neighbours 1 P at 1.51 Å, 1 Pd at 2.23 Å, 2 K at 2.76–2.95 Å
O ×4 at 0.4881 0.6048 0.3809; neighbours 1 P at 1.54 Å, 1 Pd at 1.99 Å, 3 K at 2.81–3.44 Å
O ×4 at 0.5142 0.3953 0.6236; neighbours 1 P at 1.54 Å, 1 Pd at 1.99 Å, 3 K at 2.79–3.49 Å
O ×4 at 0.5007 0.1066 0.8340; neighbours 1 P at 1.52 Å, 1 Pd at 2.01 Å, 2 K at 2.77–3.01 Å
O ×4 at 0.5044 0.8949 0.1714; neighbours 1 P at 1.53 Å, 1 Pd at 2.01 Å, 2 K at 2.76–2.96 Å
O ×4 at 0.2301 0.8353 0.8353; neighbours 1 P at 1.50 Å, 4 K at 2.66–2.97 Å
O ×4 at 0.7720 0.1629 0.1601; neighbours 1 P at 1.50 Å, 4 K at 2.66–2.93 Å
O ×4 at 0.7149 0.0994 0.8326; neighbours 1 P at 1.54 Å, 1 Pd at 1.99 Å, 3 K at 2.74–3.41 Å
O ×4 at 0.2681 0.8962 0.1411; neighbours 1 P at 1.52 Å, 1 Pd at 2.20 Å, 4 K at 2.64–3.54 Å
O ×4 at 0.4081 0.8249 0.6128; neighbours 1 P at 1.51 Å, 1 Pd at 2.01 Å, 2 K at 2.68–3.50 Å
O ×4 at 0.5994 0.1713 0.3921; neighbours 1 P at 1.52 Å, 1 Pd at 2.00 Å, 2 K at 2.67–3.34 Å
O ×2 at 0.2520 0.0000 0.7859; neighbours 2 P at 1.61 Å, 1 K at 2.76 Å
O ×2 at 0.7509 0.0000 0.2145; neighbours 2 P at 1.61 Å, 2 K at 2.77–3.51 Å
O ×2 at 0.9738 0.0000 0.7527; neighbours 2 P at 1.62 Å, 2 K at 2.81–3.08 Å
O ×2 at 0.0281 0.0000 0.2514; neighbours 2 P at 1.62 Å, 2 K at 2.79–2.99 Å
O ×4 at 0.5120 0.3306 0.8141; neighbours 1 P at 1.48 Å, 4 K at 2.61–3.41 Å
O ×4 at 0.4868 0.6680 0.1872; neighbours 1 P at 1.48 Å, 4 K at 2.61–3.33 Å
O ×2 at 0.7922 0.0000 0.7539; neighbours 2 P at 1.62 Å, 2 K at 2.76–3.54 Å
O ×2 at 0.2031 0.0000 0.2382; neighbours 2 P at 1.62 Å, 2 K at 2.74–3.47 Å
O ×4 at 0.3776 0.6293 0.6117; neighbours 1 P at 1.54 Å, 1 Pd at 2.02 Å, 2 K at 2.84–3.02 Å
O ×4 at 0.6231 0.3687 0.3894; neighbours 1 P at 1.53 Å, 1 Pd at 2.02 Å, 2 K at 2.81–2.95 Å
O ×4 at 0.3748 0.8943 0.9252; neighbours 1 P at 1.53 Å, 1 Pd at 2.01 Å, 2 K at 2.74–2.77 Å
O ×4 at 0.6276 0.1059 0.0776; neighbours 1 P at 1.53 Å, 1 Pd at 2.00 Å, 2 K at 2.76–2.83 Å
O ×4 at 0.8644 0.1305 0.9192; neighbours 1 P at 1.49 Å, 4 K at 2.85–2.99 Å
O ×4 at 0.6230 0.3665 0.0851; neighbours 1 P at 1.49 Å, 4 K at 2.68–3.18 Å
Volume 1375.0 Å³ per formula unit, formation energy -20392 kJ/mol

K14Pd9P16O56
Space group Cm (No. 8), 190 atoms in the conventional cell
Cell: a = 18.713 Å, b = 13.926 Å, c = 12.095 Å, β = 119.01 °
K ×4 at 0.1461 0.2708 0.4160; neighbours 8 O at 2.61–3.15 Å
K ×4 at 0.8530 0.7276 0.5835; neighbours 8 O at 2.60–3.15 Å
K ×4 at 0.1239 0.2250 0.0984; neighbours 9 O at 2.69–3.54 Å
K ×4 at 0.8797 0.7633 0.9004; neighbours 9 O at 2.66–3.43 Å
K ×2 at 0.6589 0.5000 0.4059; neighbours 12 O at 2.76–3.46 Å
K ×2 at 0.3449 0.5000 0.5987; neighbours 12 O at 2.75–3.35 Å
K ×2 at 0.5005 0.5000 0.5001; neighbours 12 O at 2.79–3.54 Å
K ×4 at 0.0001 0.7426 0.4999; neighbours 8 O at 2.68–2.84 Å
K ×2 at 0.2482 0.5000 0.0007; neighbours 9 O at 2.75–3.50 Å
P ×4 at 0.9706 0.8924 0.1981; neighbours 4 O at 1.48–1.62 Å
P ×4 at 0.0279 0.1078 0.7980; neighbours 4 O at 1.48–1.62 Å
P ×4 at 0.7898 0.6075 0.3142; neighbours 4 O at 1.50–1.60 Å
P ×4 at 0.2120 0.3925 0.6882; neighbours 4 O at 1.50–1.61 Å
P ×4 at 0.2871 0.3945 0.3033; neighbours 4 O at 1.49–1.62 Å
P ×4 at 0.7113 0.6042 0.6959; neighbours 4 O at 1.49–1.61 Å
P ×4 at 0.9750 0.6016 0.1926; neighbours 4 O at 1.50–1.60 Å
P ×4 at 0.0251 0.3979 0.8097; neighbours 4 O at 1.50–1.61 Å
Pd ×2 at 0.0652 0.5000 0.4540; neighbours 4 O at 2.00 Å
Pd ×2 at 0.9361 0.5000 0.5486; neighbours 4 O at 1.99–2.02 Å
Pd ×4 at 0.8368 0.7521 0.1570; neighbours 4 O at 1.99–2.02 Å
Pd ×4 at 0.1624 0.2491 0.8422; neighbours 4 O at 1.97–2.02 Å
Pd ×2 at 0.4987 0.5000 0.9974; neighbours 4 O at 1.99 Å
Pd ×2 at 0.1302 0.5000 0.2477; neighbours 4 O at 2.00–2.02 Å
Pd ×2 at 0.8690 0.5000 0.7528; neighbours 4 O at 1.99–2.03 Å
O ×4 at 0.7323 0.6620 0.3447; neighbours 1 P at 1.50 Å, 4 K at 2.64–2.92 Å
O ×4 at 0.2694 0.3365 0.6598; neighbours 1 P at 1.50 Å, 4 K at 2.65–2.96 Å
O ×2 at 0.2949 0.5000 0.2544; neighbours 2 P at 1.62 Å, 2 K at 2.75–3.54 Å
O ×2 at 0.7048 0.5000 0.7469; neighbours 2 P at 1.61 Å, 1 K at 3.53 Å
O ×4 at 0.9124 0.6762 0.1159; neighbours 1 P at 1.50 Å, 1 Pd at 2.01 Å, 1 K at 2.66 Å
O ×4 at 0.0897 0.3260 0.8892; neighbours 1 P at 1.50 Å, 1 Pd at 2.02 Å, 1 K at 2.69 Å
O ×4 at 0.8801 0.8692 0.1101; neighbours 1 P at 1.53 Å, 1 Pd at 2.02 Å, 2 K at 2.83–2.93 Å
O ×4 at 0.1169 0.1343 0.8855; neighbours 1 P at 1.52 Å, 1 Pd at 2.00 Å, 1 K at 2.81 Å
O ×4 at 0.3661 0.3689 0.4163; neighbours 1 P at 1.49 Å, 4 K at 2.82–3.03 Å
O ×4 at 0.6327 0.6274 0.5800; neighbours 1 P at 1.49 Å, 4 K at 2.81–2.97 Å
O ×4 at 0.0479 0.6073 0.1680; neighbours 1 P at 1.53 Å, 1 Pd at 2.02 Å, 2 K at 3.06–3.15 Å
O ×4 at 0.9521 0.3925 0.8331; neighbours 1 P at 1.53 Å, 1 Pd at 2.03 Å, 2 K at 2.88–3.15 Å
O ×4 at 0.0177 0.8969 0.1237; neighbours 1 P at 1.54 Å, 1 Pd at 2.00 Å, 3 K at 2.74–3.46 Å
O ×4 at 0.9797 0.1026 0.8713; neighbours 1 P at 1.54 Å, 1 Pd at 1.99 Å, 3 K at 2.78–3.35 Å
O ×2 at 0.7548 0.5000 0.2903; neighbours 2 P at 1.60 Å, 1 K at 2.76 Å
O ×2 at 0.2477 0.5000 0.7112; neighbours 2 P at 1.61 Å, 2 K at 2.75–3.50 Å
O ×4 at 0.2175 0.4017 0.3362; neighbours 1 P at 1.54 Å, 1 Pd at 2.00 Å, 3 K at 2.70–3.54 Å
O ×4 at 0.7821 0.5978 0.6644; neighbours 1 P at 1.55 Å, 1 Pd at 1.99 Å, 3 K at 2.69–3.43 Å
O ×4 at 0.8769 0.6054 0.4266; neighbours 1 P at 1.53 Å, 1 Pd at 1.99 Å, 2 K at 2.74–2.79 Å
O ×4 at 0.1250 0.3944 0.5767; neighbours 1 P at 1.53 Å, 1 Pd at 2.00 Å, 2 K at 2.76–2.80 Å
O ×4 at 0.0132 0.8331 0.3138; neighbours 1 P at 1.48 Å, 4 K at 2.61–3.34 Å
O ×4 at 0.9834 0.1656 0.6809; neighbours 1 P at 1.48 Å, 4 K at 2.60–3.30 Å
O ×4 at 0.2595 0.3340 0.1842; neighbours 1 P at 1.53 Å, 1 Pd at 1.99 Å, 2 K at 2.70–3.14 Å
O ×4 at 0.7377 0.6703 0.8093; neighbours 1 P at 1.52 Å, 1 Pd at 1.97 Å, 1 K at 2.67 Å
O ×2 at 0.9321 0.5000 0.1417; neighbours 2 P at 1.60 Å
O ×2 at 0.0686 0.5000 0.8617; neighbours 2 P at 1.61 Å, 1 K at 2.94 Å
O ×4 at 0.0022 0.6062 0.3338; neighbours 1 P at 1.53 Å, 1 Pd at 2.01 Å, 2 K at 2.78–2.93 Å
O ×4 at 0.9997 0.3936 0.6695; neighbours 1 P at 1.52 Å, 1 Pd at 2.02 Å, 2 K at 2.80–2.95 Å
O ×2 at 0.4723 0.5000 0.2494; neighbours 2 P at 1.62 Å, 2 K at 2.81–3.06 Å
O ×2 at 0.5275 0.5000 0.7484; neighbours 2 P at 1.62 Å, 2 K at 2.79–2.99 Å
O ×4 at 0.7881 0.6362 0.1920; neighbours 1 P at 1.52 Å, 1 Pd at 2.00 Å, 1 K at 2.98 Å
O ×4 at 0.2133 0.3674 0.8121; neighbours 1 P at 1.53 Å, 1 Pd at 2.02 Å, 2 K at 2.76–3.12 Å
Volume 1378.1 Å³ per formula unit, formation energy -20048 kJ/mol

K2PdP2O7
Space group Pnma (No. 62), 48 atoms in the conventional cell
Cell: a = 9.232 Å, b = 6.996 Å, c = 10.791 Å
K ×4 at 0.9075 0.7500 0.5291; neighbours 7 O at 2.71–2.96 Å
K ×4 at 0.1491 0.2500 0.0342; neighbours 9 O at 2.80–2.96 Å
P ×8 at 0.8703 0.4643 0.2238; neighbours 4 O at 1.49–1.61 Å
Pd ×4 at 0.1192 0.7500 0.2459; neighbours 4 O at 2.00 Å
O ×8 at 0.7317 0.5462 0.1656; neighbours 1 P at 1.54 Å, 1 Pd at 2.01 Å, 2 K at 2.81–2.85 Å
O ×8 at 0.0043 0.5477 0.1590; neighbours 1 P at 1.54 Å, 1 Pd at 2.00 Å, 2 K at 2.82–2.89 Å
O ×8 at 0.8744 0.4641 0.3615; neighbours 1 P at 1.49 Å, 3 K at 2.71–2.80 Å
O ×4 at 0.8691 0.2500 0.1685; neighbours 2 P at 1.61 Å, 2 K at 2.96 Å
Volume 174.2 Å³ per formula unit, formation energy -2614 kJ/mol